Relaxed crystal structures (computed, ±0.03 eV per atom)

MgCoFe2Ti3P6O24
Space group R3 (No. 146), 111 atoms in the conventional cell
Cell: a = 8.615 Å, c = 21.066 Å
Mg ×3 at 0.3333 0.6667 0.9155; neighbours 6 O at 2.01 Å
Ti ×3 at 0.3333 0.6667 0.0358; neighbours 6 O at 1.97–2.07 Å, 1 Fe at 2.83 Å
Ti ×3 at 0.3333 0.6667 0.7945; neighbours 6 O at 1.99–2.12 Å
Ti ×3 at 0.3333 0.6667 0.3144; neighbours 6 O at 1.85–2.06 Å
Fe ×3 at 0.3333 0.6667 0.6591; neighbours 6 O at 2.11–2.23 Å
Fe ×3 at 0.3333 0.6667 0.1703; neighbours 6 O at 2.16–2.24 Å, 1 Ti at 2.83 Å
Co ×3 at 0.3333 0.6667 0.5230; neighbours 6 O at 1.98–2.12 Å
P ×9 at 0.9547 0.6241 0.0846; neighbours 4 O at 1.47–1.55 Å
P ×9 at 0.0038 0.3011 0.2504; neighbours 4 O at 1.51–1.55 Å
O ×9 at 0.1558 0.6832 0.3579; neighbours 1 P at 1.55 Å, 1 Ti at 1.85 Å
O ×9 at 0.9853 0.8136 0.0687; neighbours 1 P at 1.55 Å, 1 Ti at 1.99 Å, 1 Fe at 2.23 Å
O ×9 at 0.5153 0.8803 0.4761; neighbours 1 P at 1.47 Å, 1 Co at 1.98 Å
O ×9 at 0.1421 0.6423 0.0935; neighbours 1 P at 1.55 Å, 1 Ti at 1.97 Å, 1 Fe at 2.24 Å
O ×9 at 0.3394 0.8584 0.8591; neighbours 1 P at 1.55 Å, 1 Mg at 2.01 Å, 1 Ti at 2.12 Å
O ×9 at 0.8399 0.3197 0.2582; neighbours 1 P at 1.51 Å, 1 Fe at 2.11 Å, 1 Co at 2.12 Å
O ×9 at 0.1732 0.4876 0.2456; neighbours 1 P at 1.54 Å, 1 Ti at 2.06 Å, 1 Fe at 2.16 Å
O ×9 at 0.1413 0.4875 0.9739; neighbours 1 P at 1.55 Å, 1 Mg at 2.02 Å, 1 Ti at 2.07 Å
Volume 451.4 Å³ per formula unit, formation energy -93.13 eV per formula unit

---

MgCoFe2Ti3P6O24
Space group P1 (No. 1), 37 atoms in the conventional cell
Cell: a = 8.383 Å, b = 8.446 Å, c = 8.507 Å, α = 61.55 °, β = 61.58 °, γ = 62.35 °
Mg ×1 at 0.4848 0.5026 0.5307; neighbours 6 O at 2.11–2.33 Å
Ti ×1 at 0.6388 0.6557 0.6551; neighbours 6 O at 1.86–2.03 Å
Ti ×1 at 0.8549 0.8683 0.8690; neighbours 6 O at 1.97–2.04 Å
Ti ×1 at 0.3439 0.3534 0.3730; neighbours 6 O at 1.87–2.13 Å
Fe ×1 at 0.0067 0.9935 0.0098; neighbours 6 O at 2.06–2.25 Å
Fe ×1 at 0.7543 0.3656 0.1397; neighbours 6 O at 2.03–2.42 Å
Co ×1 at 0.1478 0.1392 0.1660; neighbours 6 O at 1.95–2.34 Å
P ×1 at 0.9321 0.5489 0.2634; neighbours 4 O at 1.50–1.55 Å
P ×1 at 0.5543 0.2590 0.9667; neighbours 4 O at 1.48–1.56 Å
P ×1 at 0.2497 0.9476 0.5566; neighbours 4 O at 1.49–1.56 Å
P ×1 at 0.7446 0.0538 0.4723; neighbours 4 O at 1.49–1.57 Å
P ×1 at 0.4488 0.7608 0.0555; neighbours 4 O at 1.50–1.56 Å
P ×1 at 0.0376 0.4706 0.7546; neighbours 4 O at 1.50–1.55 Å
O ×1 at 0.5418 0.3281 0.1129; neighbours 1 P at 1.55 Å, 1 Fe at 2.07 Å, 1 Ti at 2.08 Å
O ×1 at 0.3278 0.1066 0.4983; neighbours 1 P at 1.53 Å, 1 Ti at 1.87 Å
O ×1 at 0.1025 0.4813 0.3220; neighbours 1 P at 1.50 Å, 1 Ti at 1.95 Å
O ×1 at 0.9303 0.7422 0.1073; neighbours 1 P at 1.54 Å, 1 Ti at 2.04 Å, 1 Fe at 2.16 Å
O ×1 at 0.9386 0.4025 0.2008; neighbours 1 P at 1.53 Å, 1 Fe at 2.03 Å, 1 Co at 2.15 Å
O ×1 at 0.7391 0.5748 0.4264; neighbours 1 P at 1.55 Å, 1 Ti at 2.03 Å, 1 Mg at 2.14 Å
O ×1 at 0.7477 0.1019 0.9464; neighbours 1 P at 1.54 Å, 1 Ti at 2.04 Å, 1 Fe at 2.15 Å
O ×1 at 0.5668 0.4174 0.7706; neighbours 1 P at 1.56 Å, 1 Ti at 2.02 Å, 1 Mg at 2.15 Å
O ×1 at 0.8138 0.0200 0.6209; neighbours 1 P at 1.49 Å, 1 Ti at 1.98 Å
O ×1 at 0.4074 0.7519 0.5855; neighbours 1 P at 1.56 Å, 1 Ti at 1.99 Å, 1 Mg at 2.11 Å
O ×1 at 0.8899 0.0717 0.2697; neighbours 1 P at 1.55 Å, 1 Co at 2.15 Å, 2 Fe at 2.15–2.24 Å
O ×1 at 0.6007 0.8344 0.0170; neighbours 1 P at 1.50 Å, 1 Ti at 1.97 Å
O ×1 at 0.3845 0.2036 0.0271; neighbours 1 P at 1.48 Å, 1 Co at 1.95 Å
O ×1 at 0.0967 0.9424 0.7521; neighbours 1 P at 1.54 Å, 1 Ti at 2.04 Å, 1 Fe at 2.14 Å
O ×1 at 0.5916 0.2541 0.4469; neighbours 1 P at 1.57 Å, 1 Ti at 2.13 Å, 1 Mg at 2.19 Å, 1 Fe at 2.24 Å
O ×1 at 0.1836 0.9698 0.4108; neighbours 1 P at 1.49 Å, 1 Co at 1.96 Å
O ×1 at 0.4484 0.5891 0.2429; neighbours 1 P at 1.56 Å, 1 Ti at 2.13 Å, 1 Mg at 2.33 Å, 1 Fe at 2.42 Å
O ×1 at 0.2525 0.9068 0.0676; neighbours 1 P at 1.52 Å, 1 Fe at 2.06 Å, 1 Co at 2.14 Å
O ×1 at 0.2368 0.4397 0.6065; neighbours 1 P at 1.53 Å, 1 Ti at 2.09 Å, 1 Mg at 2.11 Å
O ×1 at 0.9999 0.6233 0.8226; neighbours 1 P at 1.50 Å, 1 Ti at 1.98 Å
O ×1 at 0.0165 0.2860 0.9228; neighbours 1 P at 1.55 Å, 2 Fe at 2.15–2.25 Å, 1 Co at 2.34 Å
O ×1 at 0.8832 0.5288 0.6712; neighbours 1 P at 1.54 Å, 1 Ti at 1.86 Å
O ×1 at 0.6681 0.8960 0.5249; neighbours 1 P at 1.53 Å, 1 Ti at 1.86 Å
O ×1 at 0.5105 0.6870 0.8930; neighbours 1 P at 1.55 Å, 1 Ti at 1.87 Å
Volume 443.2 Å³ per formula unit, formation energy -95.21 eV per formula unit

---

MgCoFe2Ti3P6O24
Space group R3 (No. 146), 111 atoms in the conventional cell
Cell: a = 8.629 Å, c = 20.970 Å
Mg ×3 at 0.3333 0.6667 0.6803; neighbours 6 O at 2.13 Å
Ti ×3 at 0.3333 0.6667 0.0270; neighbours 6 O at 1.84–2.04 Å
Ti ×3 at 0.3333 0.6667 0.8202; neighbours 6 O at 1.97–2.09 Å
Ti ×3 at 0.3333 0.6667 0.3070; neighbours 6 O at 1.98–2.07 Å, 1 Co at 2.58 Å
Fe ×3 at 0.3333 0.6667 0.5489; neighbours 6 O at 2.05–2.19 Å, 1 Co at 2.50 Å
Fe ×3 at 0.3333 0.6667 0.1713; neighbours 6 O at 2.17–2.24 Å
Co ×3 at 0.3333 0.6667 0.4298; neighbours 6 O at 2.06–2.08 Å, 1 Fe at 2.50 Å, 1 Ti at 2.58 Å
P ×9 at 0.3655 0.3360 0.0919; neighbours 4 O at 1.53–1.55 Å
P ×9 at 0.7097 0.7070 0.2593; neighbours 4 O at 1.51–1.55 Å
O ×9 at 0.3288 0.4758 0.3680; neighbours 1 P at 1.55 Å, 1 Ti at 2.07 Å, 1 Co at 2.08 Å
O ×9 at 0.1821 0.1683 0.0851; neighbours 1 P at 1.53 Å, 1 Ti at 2.09 Å, 1 Mg at 2.13 Å
O ×9 at 0.4727 0.3426 0.1507; neighbours 1 P at 1.53 Å, 1 Co at 2.06 Å, 1 Fe at 2.19 Å
O ×9 at 0.3400 0.5004 0.0947; neighbours 1 P at 1.54 Å, 1 Ti at 2.04 Å, 1 Fe at 2.17 Å
O ×9 at 0.1490 0.4557 0.8661; neighbours 1 P at 1.51 Å, 1 Ti at 1.97 Å
O ×9 at 0.6909 0.5275 0.2779; neighbours 1 P at 1.52 Å, 1 Fe at 2.05 Å, 1 Mg at 2.14 Å
O ×9 at 0.5223 0.6858 0.2483; neighbours 1 P at 1.55 Å, 1 Ti at 1.98 Å, 1 Fe at 2.24 Å
O ×9 at 0.5015 0.6365 0.9832; neighbours 1 P at 1.54 Å, 1 Ti at 1.84 Å
Volume 450.4 Å³ per formula unit, formation energy -94.14 eV per formula unit

---

MgCoFe2Ti3P6O24
Space group P1 (No. 1), 37 atoms in the conventional cell
Cell: a = 8.369 Å, b = 8.505 Å, c = 8.506 Å, α = 61.10 °, β = 61.85 °, γ = 61.95 °
Mg ×1 at 0.2502 0.6380 0.8651; neighbours 6 O at 2.04–2.30 Å
Ti ×1 at 0.6498 0.6494 0.6438; neighbours 6 O at 1.88–2.13 Å
Ti ×1 at 0.8519 0.8632 0.8492; neighbours 6 O at 1.89–2.18 Å
Ti ×1 at 0.3588 0.3500 0.3590; neighbours 6 O at 1.86–2.03 Å
Fe ×1 at 0.9940 0.0168 0.0028; neighbours 6 O at 2.09–2.32 Å
Fe ×1 at 0.5141 0.5026 0.4836; neighbours 6 O at 2.13–2.33 Å
Co ×1 at 0.1388 0.1383 0.1474; neighbours 6 O at 1.97–2.10 Å
P ×1 at 0.2481 0.9558 0.5419; neighbours 4 O at 1.47–1.57 Å
P ×1 at 0.9567 0.5368 0.2530; neighbours 4 O at 1.48–1.57 Å
P ×1 at 0.5428 0.2406 0.9628; neighbours 4 O at 1.48–1.57 Å
P ×1 at 0.4388 0.7462 0.0467; neighbours 4 O at 1.51–1.56 Å
P ×1 at 0.0642 0.4548 0.7492; neighbours 4 O at 1.51–1.56 Å
P ×1 at 0.7468 0.0495 0.4534; neighbours 4 O at 1.51–1.55 Å
O ×1 at 0.1198 0.4859 0.3245; neighbours 1 P at 1.55 Å, 1 Ti at 1.86 Å
O ×1 at 0.4942 0.3069 0.1256; neighbours 1 P at 1.55 Å, 1 Ti at 1.88 Å
O ×1 at 0.3175 0.1155 0.4965; neighbours 1 P at 1.53 Å, 1 Ti at 1.86 Å
O ×1 at 0.1037 0.9310 0.7474; neighbours 1 P at 1.57 Å, 1 Ti at 2.11 Å, 1 Mg at 2.14 Å, 1 Fe at 2.26 Å
O ×1 at 0.1779 0.9877 0.3968; neighbours 1 P at 1.47 Å, 1 Co at 1.97 Å
O ×1 at 0.4006 0.7541 0.5756; neighbours 1 P at 1.57 Å, 1 Ti at 2.09 Å, 1 Mg at 2.13 Å, 1 Fe at 2.26 Å
O ×1 at 0.9735 0.7235 0.0793; neighbours 1 P at 1.57 Å, 1 Ti at 2.18 Å, 1 Mg at 2.22 Å, 1 Fe at 2.32 Å
O ×1 at 0.7603 0.5740 0.4054; neighbours 1 P at 1.54 Å, 1 Ti at 2.08 Å, 1 Fe at 2.13 Å
O ×1 at 0.6140 0.7978 0.9848; neighbours 1 P at 1.51 Å, 1 Ti at 1.96 Å
O ×1 at 0.5393 0.4192 0.7775; neighbours 1 P at 1.57 Å, 1 Ti at 2.13 Å, 1 Mg at 2.30 Å, 1 Fe at 2.33 Å
O ×1 at 0.2480 0.9012 0.0661; neighbours 1 P at 1.52 Å, 1 Fe at 2.09 Å, 1 Co at 2.10 Å
O ×1 at 0.0583 0.6024 0.8107; neighbours 1 P at 1.55 Å, 1 Mg at 2.04 Å, 1 Ti at 2.14 Å
O ×1 at 0.9851 0.3867 0.1923; neighbours 1 P at 1.48 Å, 1 Co at 2.01 Å
O ×1 at 0.7446 0.0952 0.9394; neighbours 1 P at 1.54 Å, 1 Ti at 2.11 Å, 1 Fe at 2.12 Å
O ×1 at 0.4364 0.5833 0.2404; neighbours 1 P at 1.56 Å, 1 Ti at 2.01 Å, 1 Fe at 2.16 Å
O ×1 at 0.3953 0.1680 0.9981; neighbours 1 P at 1.48 Å, 1 Co at 1.98 Å
O ×1 at 0.2575 0.4323 0.5857; neighbours 1 P at 1.56 Å, 1 Ti at 2.03 Å, 1 Fe at 2.16 Å
O ×1 at 0.0614 0.2644 0.9030; neighbours 1 P at 1.51 Å, 1 Co at 2.09 Å, 1 Fe at 2.10 Å
O ×1 at 0.5908 0.2461 0.4363; neighbours 1 P at 1.55 Å, 1 Ti at 2.00 Å, 1 Fe at 2.15 Å
O ×1 at 0.8183 0.0092 0.6090; neighbours 1 P at 1.53 Å, 1 Ti at 1.89 Å
O ×1 at 0.8969 0.0553 0.2625; neighbours 1 P at 1.51 Å, 1 Co at 2.09 Å, 1 Fe at 2.10 Å
O ×1 at 0.6586 0.8996 0.5156; neighbours 1 P at 1.52 Å, 1 Ti at 1.88 Å
O ×1 at 0.4538 0.6743 0.9027; neighbours 1 P at 1.55 Å, 1 Mg at 2.05 Å, 1 Ti at 2.07 Å
O ×1 at 0.8965 0.5308 0.6812; neighbours 1 P at 1.51 Å, 1 Ti at 1.93 Å
Volume 443.7 Å³ per formula unit, formation energy -94.59 eV per formula unit